Crystal structures (calculated, ±0.05 eV/atom)

### AgPbAsS3
Space group P2_1/c (No. 14), 24 atoms in the conventional cell
Cell: a = 5.977 Å, b = 12.560 Å, c = 7.212 Å, β = 90.77 °
Ag ×4 at 0.6803 0.2367 0.3824; neighbours 4 S at 2.47–2.88 Å
As ×4 at 0.2158 0.0899 0.6399; neighbours 3 S at 2.26 Å
Pb ×4 at 0.2469 0.4094 0.6568; neighbours 6 S at 2.79–3.27 Å
S ×4 at 0.2117 0.5516 0.3351; neighbours 1 As at 2.27 Å, 3 Pb at 2.79–3.27 Å, 1 Ag at 2.88 Å
S ×4 at 0.4128 0.8775 0.3509; neighbours 1 As at 2.26 Å, 2 Ag at 2.47–2.50 Å, 1 Pb at 3.17 Å
S ×4 at 0.1101 0.2135 0.8489; neighbours 1 As at 2.26 Å, 1 Ag at 2.66 Å, 2 Pb at 2.82–2.94 Å
Volume 135.4 Å³ per formula unit, formation energy -0.292 eV/atom

---

### TlAgPbAs2S5
Space group P-1 (No. 2), 20 atoms in the conventional cell
Cell: a = 7.737 Å, b = 8.008 Å, c = 9.157 Å, α = 64.79 °, β = 74.99 °, γ = 66.64 °
Tl ×2 at 0.7013 0.8519 0.8668; neighbours 7 S at 2.98–3.62 Å
Ag ×2 at 0.8943 0.2338 0.9201; neighbours 4 S at 2.50–2.86 Å
As ×2 at 0.8928 0.9654 0.3657; neighbours 3 S at 2.25–2.30 Å
As ×2 at 0.5425 0.3848 0.1941; neighbours 3 S at 2.23–2.31 Å
Pb ×2 at 0.7520 0.5343 0.4083; neighbours 8 S at 2.78–3.28 Å
S ×2 at 0.8199 0.4369 0.0914; neighbours 1 As at 2.23 Å, 1 Ag at 2.53 Å, 2 Tl at 2.98–3.52 Å, 1 Pb at 3.18 Å
S ×2 at 0.8691 0.6995 0.5847; neighbours 1 As at 2.25 Å, 2 Pb at 2.78–2.95 Å, 1 Tl at 3.09 Å
S ×2 at 0.7773 0.9300 0.1835; neighbours 1 As at 2.25 Å, 2 Ag at 2.50–2.86 Å, 1 Pb at 3.01 Å, 2 Tl at 3.44–3.47 Å
S ×2 at 0.6284 0.1804 0.4517; neighbours 2 As at 2.30 Å, 2 Pb at 3.18–3.28 Å, 1 Tl at 3.62 Å
S ×2 at 0.3747 0.6567 0.2477; neighbours 1 As at 2.24 Å, 1 Ag at 2.55 Å, 2 Pb at 2.95–3.22 Å, 1 Tl at 3.45 Å
Volume 234.2 Å³ per formula unit, formation energy -0.298 eV/atom

---

### PrAgAs2
Space group Pnma (No. 62), 16 atoms in the conventional cell
Cell: a = 20.922 Å, b = 4.009 Å, c = 4.057 Å
Pr ×4 at 0.1158 0.7500 0.7758; neighbours 8 As at 3.00–3.19 Å, 4 Ag at 3.45–3.47 Å, 4 Pr at 4.01–4.06 Å
Ag ×4 at 0.7502 0.7500 0.2237; neighbours 4 As at 2.74 Å, 4 Ag at 2.85 Å, 4 Pr at 3.45–3.47 Å
As ×4 at 0.3391 0.7500 0.7760; neighbours 4 Ag at 2.74 Å, 4 Pr at 3.00 Å
As ×4 at 0.0017 0.7500 0.2976; neighbours 2 As at 2.59 Å, 4 Pr at 3.08–3.19 Å
Volume 85.1 Å³ per formula unit, formation energy -0.931 eV/atom

---

### PrAgZnAs2
Space group P3m1 (No. 156), 5 atoms in the conventional cell
Cell: a = 4.266 Å, c = 6.885 Å
Pr ×1 at 0.0000 0.0000 0.9870; neighbours 6 As at 2.94–3.04 Å, 3 Ag at 3.45 Å, 3 Zn at 3.64 Å, 6 Pr at 4.27 Å
Zn ×1 at 0.6667 0.3333 0.3771; neighbours 4 As at 2.60–2.62 Å, 3 Ag at 3.04 Å, 3 Pr at 3.64 Å
Ag ×1 at 0.3333 0.6667 0.6351; neighbours 4 As at 2.60–2.68 Å, 3 Zn at 3.04 Å, 3 Pr at 3.45 Å
As ×1 at 0.3333 0.6667 0.2461; neighbours 3 Zn at 2.62 Å, 1 Ag at 2.68 Å, 3 Pr at 3.04 Å
As ×1 at 0.6667 0.3333 0.7546; neighbours 3 Ag at 2.60 Å, 1 Zn at 2.60 Å, 3 Pr at 2.94 Å
Volume 108.5 Å³ per formula unit, formation energy -0.776 eV/atom
Same arrangement of atoms: YbMnCuP2, YCuZnAs2, YCuZnP2, TbAgZnAs2


Ag4MgAs4S4 polymorphs (±2 kcal/mol)

a) Pm, 282.5 Å³ per formula unit, energy above the lowest 0.0 kcal/mol
   Mg: 3 S at 2.43–2.46 Å
   Ag: 0 to 1 As at 2.54–2.57 Å, 3 to 4 S at 2.51–3.08 Å
   As: 1 S at 2.27–2.30 Å, 2 As at 2.51 Å, 0 to 1 Ag at 2.54–2.57 Å
   S: 1 As at 2.27–2.30 Å, 0 to 2 Mg at 2.43–2.46 Å, 1 to 5 Ag at 2.51–3.08 Å

b) P1, 279.0 Å³ per formula unit, energy above the lowest 9.7 kcal/mol
   Mg: 4 S at 2.47–2.66 Å
   Ag: 2 to 3 S at 2.51–3.13 Å, 0 to 1 As at 2.63–2.81 Å
   As: 1 S at 2.26–2.32 Å, 2 As at 2.49–2.58 Å, 0 to 1 Ag at 2.63–2.81 Å
   S: 1 As at 2.26–2.32 Å, 1 to 4 Ag at 2.51–3.13 Å, 0 to 2 Mg at 2.47–2.66 Å


Ag3As polymorphs (±7 meV/atom)

A) I4/mmm, 68.9 Å³ per formula unit, energy above the lowest 14 meV/atom
   Ag: 8 Ag at 2.90 Å, 4 As at 2.90 Å
   Ag: 4 As at 2.90 Å, 8 Ag at 2.90 Å
   As: 12 Ag at 2.90 Å

B) P6_3/mmc, 68.7 Å³ per formula unit, energy above the lowest 0 meV/atom
   Ag: 8 Ag at 2.88–2.92 Å, 4 As at 2.88–2.91 Å
   As: 12 Ag at 2.88–2.91 Å